## Polymorphs of CuCdSb (calculated, from a machine-learned potential, ±7 meV/atom)

a) F-43m, 66.8 Å³ per formula unit, relative energy 127 meV/atom; a = 6.441 Å
   Cd (0.250, 0.250, 0.750): 4 Sb at 2.79 Å, 4 Cu at 2.79 Å
   Cu (0.000, 0.500, 0.000): 4 Cd at 2.79 Å, 6 Sb at 3.22 Å
   Sb (0.000, 0.500, 0.500): 4 Cd at 2.79 Å, 6 Cu at 3.22 Å

b) F-43m, 67.3 Å³ per formula unit, relative energy 0 meV/atom; a = 6.458 Å
   Cd (0.250, 0.250, 0.250): 4 Sb at 2.80 Å, 6 Cu at 3.23 Å
   Cu (0.750, 0.250, 0.250): 4 Sb at 2.80 Å, 6 Cd at 3.23 Å
   Sb (0.500, 0.000, 0.000): 4 Cd at 2.80 Å, 4 Cu at 2.80 Å